Relaxed crystal structure (computed, ±0.05 eV/atom)

### InC
Space group P6_3mc (No. 186), 4 atoms in the conventional cell
Cell: a = 3.560 Å, c = 6.098 Å
In ×2 at 0.3333 0.6667 0.3671; neighbours 4 C at 2.19–2.23 Å
C ×2 at 0.3333 0.6667 0.0080; neighbours 4 In at 2.19–2.23 Å
Volume 33.5 Å³ per formula unit, formation energy 1.366 eV/atom
Same arrangement of atoms: AlAs, PbC, BBi, ZnSe